Relaxed crystal structure (calculated, ±0.7 kcal/mol per atom)

CaMg6AlO8
Space group Amm2 (No. 38), 32 atoms in the conventional cell
Cell: a = 8.510 Å, b = 6.246 Å, c = 6.125 Å
Ca ×2 at 0.0000 0.5000 0.9874; neighbours 6 O at 2.18–2.25 Å
Mg ×2 at 0.5000 0.5000 0.4975; neighbours 6 O at 2.09–2.19 Å
Mg ×2 at 0.5000 0.5000 0.9969; neighbours 6 O at 2.00–2.19 Å
Mg ×8 at 0.7422 0.2507 0.2478; neighbours 6 O at 2.06–2.22 Å
Al ×2 at 0.0000 0.5000 0.4785; neighbours 4 O at 1.79–2.16 Å
O ×4 at 0.7460 0.5000 0.4965; neighbours 5 Mg at 2.09–2.20 Å, 1 Al at 2.16 Å
O ×4 at 0.7355 0.5000 0.9967; neighbours 5 Mg at 2.00–2.19 Å, 1 Ca at 2.25 Å
O ×4 at 0.0000 0.2868 0.2842; neighbours 1 Al at 1.79 Å, 2 Ca at 2.18–2.25 Å, 2 Mg at 2.22 Å
O ×4 at 0.5000 0.2497 0.2467; neighbours 6 Mg at 2.06–2.19 Å
Volume 162.8 Å³ per formula unit, formation energy -1061 kcal/mol